## Crystal structure (calculated, from a machine-learned potential, ±0.05 eV per atom)

### SrHgIn3
Space group I4mm (No. 107), 10 atoms in the conventional cell
Cell: a = 4.635 Å, c = 12.393 Å
Sr ×2 at 0.5000 0.5000 0.4943; neighbours 4 Hg at 3.52 Å, 12 In at 3.57–3.95 Å, 4 Sr at 4.63 Å
In ×4 at 0.5000 0.0000 0.2529; neighbours 2 Hg at 2.88 Å, 6 In at 2.92–3.28 Å, 4 Sr at 3.78–3.95 Å
In ×2 at 0.5000 0.5000 0.1091; neighbours 1 Hg at 2.70 Å, 4 In at 2.92 Å, 4 Sr at 3.57 Å
Hg ×2 at 0.0000 0.0000 0.3910; neighbours 5 In at 2.70–2.88 Å, 4 Sr at 3.52 Å
Volume 133.1 Å³ per formula unit, formation energy -2.09 eV per formula unit
Same arrangement of atoms: YbAuGa3, SrAuIn3, SrZnIn3


## Crystal structures

Hg2InBi
Space group Cm (No. 8), 8 atoms in the conventional cell
Cell: a = 7.123 Å, b = 5.614 Å, c = 6.300 Å, β = 123.36 °
In ×2 at 0.3603 0.5000 0.6166; neighbours 5 Hg at 2.92–3.25 Å, 3 Bi at 3.10–3.20 Å
Hg ×2 at 0.3926 0.5000 0.1490; neighbours 3 Hg at 2.90–3.16 Å, 2 In at 3.08–3.23 Å, 3 Bi at 3.08–3.28 Å
Hg ×2 at 0.8721 0.5000 0.3649; neighbours 3 Hg at 2.90–3.16 Å, 3 In at 2.92–3.25 Å, 2 Bi at 3.14–3.16 Å
Bi ×2 at 0.3766 0.0000 0.8695; neighbours 5 Hg at 3.08–3.28 Å, 3 In at 3.10–3.20 Å
Volume 105.2 Å³ per formula unit, formation energy 0.01 eV per formula unit

---

Na3CaMgPS2O12
Space group P1 (No. 1), 120 atoms in the conventional cell
Cell: a = 8.917 Å, b = 8.945 Å, c = 21.606 Å, α = 90.12 °, β = 90.58 °, γ = 119.57 °
Na: neighbours 6 to 9 O at 2.22–3.05 Å
Ca: neighbours 7 to 8 O at 2.23–3.06 Å
Mg: neighbours 6 O at 1.94–2.33 Å
P: neighbours 4 O at 1.52–1.57 Å
S: neighbours 4 O at 1.45–1.49 Å
O: neighbours 0 to 1 P at 1.52–1.57 Å, 0 to 1 Mg at 1.94–2.33 Å, 0 to 4 Na at 2.22–3.05 Å, 0 to 1 S at 1.45–1.49 Å, 0 to 2 Ca at 2.23–3.06 Å
Volume 249.8 Å³ per formula unit, formation energy -48.68 eV per formula unit

---

K2Be2Si3O9
Space group P2_1/c (No. 14), 64 atoms in the conventional cell
Cell: a = 10.167 Å, b = 6.878 Å, c = 12.072 Å, β = 106.93 °
K ×4 at 0.5398 0.3713 0.8568; neighbours 8 O at 2.73–3.18 Å
K ×4 at 0.0602 0.1113 0.6472; neighbours 8 O at 2.67–3.21 Å
Be ×4 at 0.0637 0.0729 0.9421; neighbours 4 O at 1.58–1.69 Å
Be ×4 at 0.4303 0.0914 0.0429; neighbours 4 O at 1.58–1.69 Å
Si ×4 at 0.7435 0.3200 0.6273; neighbours 4 O at 1.58–1.64 Å
Si ×4 at 0.7617 0.8866 0.5797; neighbours 4 O at 1.59–1.66 Å
Si ×4 at 0.2429 0.9685 0.1819; neighbours 4 O at 1.59–1.65 Å
O ×4 at 0.6205 0.8032 0.4984; neighbours 1 Be at 1.58 Å, 1 Si at 1.59 Å, 2 K at 2.75–2.79 Å
O ×4 at 0.7640 0.8740 0.7172; neighbours 2 Si at 1.65 Å, 2 K at 2.73–2.96 Å
O ×4 at 0.8751 0.4518 0.6420; neighbours 1 Be at 1.58 Å, 1 Si at 1.58 Å, 2 K at 2.67–2.99 Å
O ×4 at 0.1022 0.9811 0.0777; neighbours 1 Si at 1.61 Å, 2 Be at 1.67–1.69 Å, 1 K at 2.99 Å
O ×4 at 0.2400 0.8768 0.4448; neighbours 2 Si at 1.64 Å, 2 K at 2.76–2.93 Å
O ×4 at 0.2581 0.7469 0.7433; neighbours 2 Si at 1.64 Å, 2 K at 2.80–3.21 Å
O ×4 at 0.6218 0.5065 0.3551; neighbours 1 Si at 1.59 Å, 1 Be at 1.59 Å, 2 K at 2.73 Å
O ×4 at 0.1014 0.2011 0.4403; neighbours 1 Si at 1.60 Å, 1 Be at 1.60 Å, 2 K at 2.72 Å
O ×4 at 0.6000 0.4280 0.5666; neighbours 1 Si at 1.61 Å, 2 Be at 1.67–1.69 Å, 1 K at 3.18 Å
Volume 201.9 Å³ per formula unit, formation energy -48.78 eV per formula unit

---

BN2S2OF7
Space group P2_1/m (No. 11), 26 atoms in the conventional cell
Cell: a = 5.865 Å, b = 7.717 Å, c = 8.006 Å, β = 110.02 °
B ×2 at 0.6451 0.2500 0.1742; neighbours 3 F at 1.37–1.39 Å, 1 N at 1.58 Å
S ×2 at 0.3292 0.2500 0.5626; neighbours 1 O at 1.39 Å, 2 F at 1.50 Å, 1 N at 1.51 Å
S ×2 at 0.7897 0.7500 0.1373; neighbours 2 N at 1.41–1.58 Å, 2 F at 1.52 Å
N ×2 at 0.4522 0.2500 0.9792; neighbours 1 S at 1.41 Å, 1 B at 1.58 Å
N ×2 at 0.8570 0.7500 0.3454; neighbours 2 S at 1.51–1.58 Å
O ×2 at 0.5797 0.2500 0.6487; neighbours 1 S at 1.39 Å
F ×4 at 0.9564 0.8953 0.1202; neighbours 1 S at 1.52 Å
F ×4 at 0.2520 0.1045 0.4303; neighbours 1 S at 1.50 Å
F ×4 at 0.3920 0.8977 0.7401; neighbours 1 B at 1.39 Å
F ×2 at 0.8707 0.2500 0.1587; neighbours 1 B at 1.37 Å
Volume 170.2 Å³ per formula unit, formation energy -19.23 eV per formula unit


## Polymorphs of Hg3In (±3 kJ/mol)

A) P6_3/mmc, 95.0 Å³ per formula unit, relative energy 0.0 kJ/mol
   In: 12 Hg at 3.22–3.25 Å
   Hg: 8 Hg at 3.19–3.24 Å, 4 In at 3.22–3.25 Å

B) C222, 94.9 Å³ per formula unit, relative energy 2.8 kJ/mol
   In: 4 In at 3.04 Å, 4 Hg at 3.12 Å
   Hg: 8 Hg at 3.03 Å
   Hg: 6 Hg at 3.03 Å, 2 In at 3.12 Å


## Distance from A to its nearest neighbours in Å of K2HgAX6, Fm-3m

| A \ X | Cl | Br | I |
| --- | --- | --- | --- |
| Ga | 2.37 |  | 2.81 |
| In |  | 2.68 | 2.92 |
| Tl | 2.68 | 2.81 | 3.02 |


## Polymorphs of La3Hg (±7 meV/atom)

A) P6_3/mmc, 123.9 Å³ per formula unit, relative energy 0 meV/atom; a = 7.156 Å, c = 5.587 Å
   La (0.356, 0.178, 0.750): 12 La at 3.34–4.88 Å, 4 Hg at 3.39–3.58 Å
   Hg (0.667, 0.333, 0.250): 12 La at 3.39–3.58 Å
B) I4/mmm, 123.0 Å³ per formula unit, relative energy 9 meV/atom; a = 4.905 Å, c = 10.226 Å
   La (0.000, 0.500, 0.250): 14 La at 3.47–5.11 Å, 4 Hg at 3.54 Å
   La (0.000, 0.000, 0.500): 4 Hg at 3.47 Å, 12 La at 3.54–4.90 Å
   Hg (0.500, 0.500, 0.500): 12 La at 3.47–3.54 Å


## Polymorphs of LaHg3

A) P-6m2, 113.6 Å³ per formula unit, relative energy 323 meV/atom; a = 4.208 Å, c = 7.403 Å
   La (0.333, 0.667, 0.000): 8 Hg at 3.19–3.70 Å, 6 La at 4.21 Å
   Hg (0.333, 0.667, 0.500): 6 Hg at 2.93 Å, 2 La at 3.70 Å
   Hg (0.667, 0.333, 0.280): 4 Hg at 2.93–3.26 Å, 3 La at 3.19 Å

B) P6_3/mmc, 99.1 Å³ per formula unit, relative energy 0 meV/atom; a = 6.789 Å, c = 4.964 Å
   La (0.667, 0.333, 0.250): 12 Hg at 3.22–3.40 Å, 8 La at 4.64–4.96 Å
   Hg (0.842, 0.158, 0.750): 6 Hg at 3.10–3.22 Å, 4 La at 3.22–3.40 Å


## LiQHg2, Q = Ce, Nd, Tb, Ho, Er, Tm and Lu, space group Fm-3m (No. 225) (±1.2 kcal/mol per atom)

| compound | a (Å) | Q–Hg distance (Å) | formation energy from the elements (kcal/mol) |
| --- | --- | --- | --- |
| LiCeHg2 | 7.214 | 3.12 | -49 |
| LiNdHg2 | 7.139 | 3.09 | -50 |
| LiTbHg2 | 7.009 | 3.03 | -50 |
| LiHoHg2 | 6.965 | 3.02 | -50 |
| LiErHg2 | 6.947 | 3.01 | -50 |
| LiTmHg2 | 6.930 | 3.00 | -49 |
| LiLuHg2 | 6.887 | 2.98 | -47 |


## LiAHg2, A = Pm, Sm, Gd and Dy, space group Fm-3m (No. 225) (±0.05 eV/atom)

| compound | a (Å) | volume per formula unit (Å³) | formation energy from the elements (eV/atom) |
| --- | --- | --- | --- |
| LiPmHg2 | 7.104 | 89.6 | -0.542 |
| LiSmHg2 | 7.083 | 88.8 | -0.541 |
| LiGdHg2 | 7.041 | 87.3 | -0.532 |
| LiDyHg2 | 6.985 | 85.2 | -0.545 |


## Polymorphs of LiHg3 (±3 kJ/mol)

a) I4/mmm, 79.7 Å³ per formula unit, relative energy 8.6 kJ/mol
   Li: 12 Hg at 3.00–3.15 Å
   Hg: 8 Hg at 3.00–3.15 Å, 4 Li at 3.00 Å
   Hg: 8 Hg at 3.00 Å, 4 Li at 3.15 Å
b) P6_3/mmc, 78.5 Å³ per formula unit, relative energy 0.0 kJ/mol
   Li: 12 Hg at 2.94–3.09 Å
   Hg: 4 Li at 2.94–3.09 Å, 8 Hg at 3.00–3.17 Å
c) Pm-3m, 80.1 Å³ per formula unit, relative energy 11.0 kJ/mol
   Li: 12 Hg at 3.05 Å
   Hg: 8 Hg at 3.05 Å, 4 Li at 3.05 Å


## Crystal structure (±1.2 kcal/mol per atom)

Li3Hg
Space group I4/mmm (No. 139), 8 atoms in the conventional cell
Cell: a = 4.591 Å, c = 6.394 Å
Li ×4 at 0.0000 0.5000 0.2500; neighbours 4 Hg at 2.80 Å, 6 Li at 2.80–3.20 Å
Li ×2 at 0.0000 0.0000 0.5000; neighbours 8 Li at 2.80 Å, 6 Hg at 3.20–3.25 Å
Hg ×2 at 0.0000 0.0000 0.0000; neighbours 14 Li at 2.80–3.25 Å
Volume 67.4 Å³ per formula unit, formation energy -27 kcal/mol